Relaxed crystal structures (calculated, machine-learned potential, ±0.04 eV/atom)

Tm2TeO6
Space group P2_12_12_1 (No. 19), 36 atoms in the conventional cell
Cell: a = 5.193 Å, b = 8.970 Å, c = 9.830 Å
Tm ×4 at 0.5192 0.8962 0.5382; neighbours 8 O at 2.20–3.10 Å
Tm ×4 at 0.5382 0.7825 0.1353; neighbours 7 O at 2.23–2.47 Å
Te ×4 at 0.5382 0.5051 0.6481; neighbours 6 O at 1.88–1.94 Å
O ×4 at 0.5876 0.1557 0.9710; neighbours 1 Te at 1.90 Å, 2 Tm at 2.20–2.23 Å
O ×4 at 0.6678 0.0514 0.6999; neighbours 1 Te at 1.88 Å, 2 Tm at 2.23–2.25 Å
O ×4 at 0.6888 0.3586 0.7619; neighbours 1 Te at 1.89 Å, 2 Tm at 2.27 Å
O ×4 at 0.6797 0.3594 0.1781; neighbours 1 Te at 1.93 Å, 3 Tm at 2.26–3.10 Å
O ×4 at 0.7348 0.8859 0.9302; neighbours 1 Te at 1.94 Å, 3 Tm at 2.28–2.56 Å
O ×4 at 0.7426 0.4145 0.5043; neighbours 1 Te at 1.94 Å, 3 Tm at 2.26–2.47 Å
Volume 114.5 Å³ per formula unit, formation energy -2.866 eV/atom

UTe3O8
Space group P1 (No. 1), 96 atoms in the conventional cell
Cell: a = 11.389 Å, b = 11.415 Å, c = 11.527 Å, α = 89.18 °, β = 88.86 °, γ = 89.65 °
U: neighbours 7 to 8 O at 1.79–3.26 Å
Te: neighbours 2 to 4 O at 1.83–2.42 Å
O: neighbours 0 to 2 Te at 1.83–2.42 Å, 0 to 1 U at 1.79–3.26 Å
Volume 187.2 Å³ per formula unit, formation energy -1.720 eV/atom

UTeO5
Space group Pca2_1 (No. 29), 28 atoms in the conventional cell
Cell: a = 10.128 Å, b = 5.329 Å, c = 7.787 Å
U ×4 at 0.0146 0.9695 0.0066; neighbours 7 O at 1.78–2.40 Å
Te ×4 at 0.2501 0.6313 0.2565; neighbours 4 O at 1.89–2.05 Å
O ×4 at 0.2133 0.7324 0.0065; neighbours 2 Te at 2.05 Å, 1 U at 2.38 Å
O ×4 at 0.1032 0.8486 0.2797; neighbours 1 Te at 1.89 Å, 2 U at 2.34–2.40 Å
O ×4 at 0.3953 0.8530 0.2335; neighbours 1 Te at 1.90 Å, 2 U at 2.34–2.40 Å
O ×4 at 0.6148 0.7551 0.0086; neighbours 1 U at 1.78 Å
O ×4 at 0.5859 0.6905 0.5047; neighbours 1 U at 1.80 Å
Volume 105.1 Å³ per formula unit, formation energy -2.396 eV/atom